## Median bond lengths in relaxed crystals (calculated, machine-learned potential)

bond  neighbours  average length, median (Å)  average length, middle 80% (Å)  crystals  example
Al–I  4           2.54                        2.53–2.56                       9         NaAlI4
Al–I  6           2.73                        2.72–2.75                       17        Rb2KAlI6

bond       neighbours  average length, median (Å)  average length, middle 80% (Å)  crystals  example
Zr(III)–N  4           2.11                        2.08–2.18                       4         Ca3Zr2N4
Zr(III)–N  6           2.22                        2.19–2.28                       4         Al3ZrN4

bond: Al(III)–Br, Al(III)–Br
neighbours: 4, 6
average length, median (Å): 2.30, 2.48
average length, middle 80% (Å): 2.29–2.35, 2.47–2.49
crystals: 9, 13
example: RbAlBr4, RbK2AlBr6